## Relaxed crystal structures (calculated, ±0.05 eV/atom)

NaCuH8C2PSO8
Space group P2_1/c (No. 14), 88 atoms in the conventional cell
Cell: a = 14.594 Å, b = 7.677 Å, c = 7.450 Å, β = 92.98 °
Na ×4 at 0.4638 0.3128 0.5700; neighbours 6 O at 2.28–2.86 Å
Cu ×4 at 0.9722 0.1914 0.5596; neighbours 5 O at 1.94–2.36 Å
P ×4 at 0.1058 0.4481 0.3531; neighbours 3 O at 1.53 Å, 1 C at 1.79 Å
H ×4 at 0.8688 0.0716 0.7872; neighbours 1 O at 0.98 Å
H ×4 at 0.8776 0.9421 0.6281; neighbours 1 O at 0.98 Å
H ×4 at 0.2216 0.3180 0.1905; neighbours 1 C at 1.09 Å
H ×4 at 0.2606 0.3649 0.4150; neighbours 1 C at 1.09 Å
H ×4 at 0.2282 0.6430 0.1211; neighbours 1 C at 1.09 Å
H ×4 at 0.2758 0.6784 0.3428; neighbours 1 C at 1.09 Å
H ×4 at 0.3584 0.5877 0.6405; neighbours 1 O at 0.97 Å
H ×4 at 0.3371 0.4576 0.7889; neighbours 1 O at 0.97 Å
C ×4 at 0.2226 0.4160 0.2968; neighbours 2 H at 1.09 Å, 1 C at 1.52 Å, 1 P at 1.79 Å
C ×4 at 0.2669 0.5834 0.2346; neighbours 2 H at 1.09 Å, 1 C at 1.52 Å, 1 S at 1.77 Å
S ×4 at 0.3769 0.5409 0.1558; neighbours 3 O at 1.46 Å, 1 C at 1.77 Å
O ×4 at 0.8656 0.0646 0.6551; neighbours 2 H at 0.98 Å, 1 Cu at 2.00 Å
O ×4 at 0.1019 0.6015 0.4848; neighbours 1 P at 1.54 Å, 1 Cu at 1.94 Å
O ×4 at 0.0778 0.2756 0.4373; neighbours 1 P at 1.53 Å, 1 Cu at 1.94 Å
O ×4 at 0.0491 0.4900 0.1790; neighbours 1 P at 1.54 Å, 2 Cu at 1.97–2.36 Å
O ×4 at 0.4354 0.4743 0.3052; neighbours 1 S at 1.46 Å, 3 Na at 2.35–2.86 Å
O ×4 at 0.3637 0.4103 0.0152; neighbours 1 S at 1.46 Å, 1 Na at 2.28 Å
O ×4 at 0.4111 0.7059 0.0883; neighbours 1 S at 1.46 Å, 1 Na at 2.37 Å
O ×4 at 0.3371 0.4700 0.6594; neighbours 2 H at 0.97 Å, 1 Na at 2.33 Å
Volume 208.4 Å³ per formula unit, formation energy -1.187 eV/atom

---

MgTmGa
Space group P-62m (No. 189), 9 atoms in the conventional cell
Cell: a = 7.185 Å, c = 4.353 Å
Tm ×3 at 0.0000 0.5740 0.5000; neighbours 5 Ga at 3.05 Å, 6 Mg at 3.22–3.44 Å, 6 Tm at 3.71–4.35 Å
Mg ×3 at 0.0000 0.2445 0.0000; neighbours 4 Ga at 2.77–2.80 Å, 2 Mg at 3.04 Å, 6 Tm at 3.22–3.44 Å
Ga ×2 at 0.6667 0.3333 0.0000; neighbours 3 Mg at 2.77 Å, 6 Tm at 3.05 Å
Ga ×1 at 0.0000 0.0000 0.5000; neighbours 6 Mg at 2.80 Å, 3 Tm at 3.06 Å
Volume 64.9 Å³ per formula unit, formation energy -0.534 eV/atom